## Relaxed crystal structure (calculated, from a machine-learned potential, ±0.03 eV/atom)

Rb3Mn2Br7
Space group I4/mmm (No. 139), 24 atoms in the conventional cell
Cell: a = 5.306 Å, c = 27.264 Å
Rb ×4 at 0.5000 0.5000 0.6802
Rb ×2 at 0.0000 0.0000 0.0000
Mn ×4 at 0.5000 0.5000 0.9000
Br ×8 at 0.5000 0.0000 0.9048
Br ×4 at 0.5000 0.5000 0.8038
Br ×2 at 0.5000 0.5000 0.0000
Volume 383.8 Å³ per formula unit, formation energy -1.682 eV/atom
Same arrangement of atoms: K3Mn2Cl7, Rb3Mn2Cl7, Ba3Zr2S7, Cs3Mg2Cl7